# Relaxed crystal structure (computed, from a machine-learned potential, ±3 kJ/mol per atom)

### Na2ZnPO5
Space group P2_1/c (No. 14), 36 atoms in the conventional cell
Cell: a = 8.622 Å, b = 9.733 Å, c = 5.747 Å, β = 105.00 °
Na ×4 at 0.1901 0.3574 0.2990; neighbours 6 O at 2.28–2.95 Å
Na ×4 at 0.1118 0.6663 0.3539; neighbours 5 O at 2.28–2.98 Å
Zn ×4 at 0.4896 0.6275 0.2276; neighbours 4 O at 1.92–1.98 Å
P ×4 at 0.2066 0.9880 0.3596; neighbours 4 O at 1.52–1.57 Å
O ×4 at 0.1461 0.1335 0.3761; neighbours 1 P at 1.52 Å, 3 Na at 2.28–2.36 Å
O ×4 at 0.3475 0.9870 0.2372; neighbours 1 P at 1.55 Å, 1 Zn at 1.93 Å, 2 Na at 2.95–2.98 Å
O ×4 at 0.0767 0.8913 0.2206; neighbours 1 P at 1.52 Å, 3 Na at 2.28–2.31 Å
O ×4 at 0.5402 0.7879 0.0518; neighbours 2 Zn at 1.97 Å, 1 Na at 2.36 Å
O ×4 at 0.2698 0.5682 0.1236; neighbours 1 P at 1.57 Å, 1 Zn at 1.92 Å, 2 Na at 2.33–2.46 Å
Volume 116.5 Å³ per formula unit, formation energy −1816 kJ/mol